# Rb2HgScG6 (Fm-3m), G = F, Cl and Br (calculated, from a machine-learned potential, ±0.7 kcal/mol per atom)

compound	a (Å)	volume per formula unit (Å³)	G–Sc distance (Å)	formation energy (kcal/mol)
Rb2HgScF6	9.016	183.2	2.00	-695
Rb2HgScCl6	10.594	297.2	2.47	-440
Rb2HgScBr6	11.109	342.8	2.63	-361


# Crystal structure (±0.05 eV per atom)

### ScPd2Hg
Space group I4/mmm (No. 139), 8 atoms in the conventional cell
Cell: a = 4.156 Å, c = 7.699 Å
Sc ×2 at 0.5000 0.5000 0.5000; neighbours 8 Pd at 2.83 Å, 4 Hg at 2.94 Å, 4 Sc at 4.16 Å
Hg ×2 at 0.0000 0.0000 0.5000; neighbours 8 Pd at 2.83 Å, 4 Sc at 2.94 Å
Pd ×4 at 0.0000 0.5000 0.7500; neighbours 4 Sc at 2.83 Å, 4 Hg at 2.83 Å, 4 Pd at 2.94 Å
Volume 66.5 Å³ per formula unit, formation energy -3.23 eV per formula unit


# HgSeO3 polymorphs (±7 meV/atom)

a) Pnma, 73.0 Å³ per formula unit, relative energy 0 meV/atom; a = 6.063 Å, b = 8.122 Å, c = 5.925 Å
   Hg (0.000, 0.000, 0.500): 6 O at 2.09–2.65 Å
   Se (0.945, 0.250, 0.998): 3 O at 1.66–1.73 Å
   O (0.198, 0.913, 0.120): 1 Se at 1.73 Å, 2 Hg at 2.09–2.65 Å
   O (0.138, 0.750, 0.736): 1 Se at 1.66 Å, 2 Hg at 2.60 Å
b) P2_1/c, 76.5 Å³ per formula unit, relative energy 3 meV/atom; a = 4.339 Å, b = 10.163 Å, c = 7.120 Å, β = 103.1 °
   Hg (0.600, 0.170, 0.401): 5 O at 2.07–2.69 Å
   Se (0.841, 0.580, 0.678): 3 O at 1.67–1.73 Å
   O (0.329, 0.472, 0.138): 1 Se at 1.73 Å, 2 Hg at 2.07–2.69 Å
   O (0.999, 0.280, 0.224): 1 Se at 1.67 Å, 2 Hg at 2.60 Å
   O (0.514, 0.641, 0.520): 1 Se at 1.71 Å, 1 Hg at 2.08 Å
c) P2_1/c, 75.6 Å³ per formula unit, relative energy 6 meV/atom; a = 4.732 Å, b = 9.012 Å, c = 7.098 Å, β = 91.8 °
   Hg (0.724, 0.679, 0.473): 6 O at 2.18–2.57 Å
   Se (0.749, 0.065, 0.318): 3 O at 1.70–1.72 Å
   O (0.791, 0.131, 0.096): 1 Se at 1.70 Å, 2 Hg at 2.40–2.51 Å
   O (0.777, 0.879, 0.270): 1 Se at 1.72 Å, 2 Hg at 2.18–2.33 Å
   O (0.605, 0.908, 0.673): 1 Se at 1.70 Å, 2 Hg at 2.32–2.57 Å


# HgAl2Se4 polymorphs (±5 kJ/mol)

1) Fd-3m, 156.4 Å³ per formula unit, relative energy 22.8 kJ/mol; a = 10.776 Å; origin choice 2
   Al (0.000, 0.250, 0.250): 6 Se at 2.55 Å
   Hg (0.625, 0.125, 0.125): 4 Se at 2.59 Å
   Se (0.764, 0.986, 0.986): 3 Al at 2.55 Å, 1 Hg at 2.59 Å
2) I-4, 174.3 Å³ per formula unit, relative energy 0.0 kJ/mol; a = 5.695 Å, c = 10.747 Å
   Al (0.000, 0.500, 0.250): 4 Se at 2.39 Å
   Al (0.500, 0.500, 0.500): 4 Se at 2.39 Å
   Hg (0.500, 0.500, 0.000): 4 Se at 2.63 Å
   Se (0.762, 0.224, 0.139): 2 Al at 2.39 Å, 1 Hg at 2.63 Å


# Hg3SeO6 polymorphs (±7 meV/atom)

a) P1, 154.8 Å³ per formula unit, energy above the lowest 148 meV/atom; a = 7.041 Å, b = 7.123 Å, c = 10.298 Å, α = 92.8 °, β = 91.9 °, γ = 115.6 °
   Hg: 3 to 6 O at 2.02–2.79 Å
   Se: 3 to 4 O at 1.64–1.87 Å
   O: 0 to 1 Se at 1.64–1.87 Å, 1 to 4 Hg at 2.02–2.79 Å, 0 to 2 O at 1.42–1.46 Å
b) P3_1, 147.2 Å³ per formula unit, energy above the lowest 0 meV/atom; a = 7.113 Å, c = 10.077 Å
   Hg: 5 to 6 O at 2.08–2.69 Å
   Se: 4 O at 1.63 Å
   O: 0 to 1 Se at 1.63 Å, 2 to 4 Hg at 2.08–2.69 Å


# Bond lengths by coordination number

| bond | neighbours | average length, median (Å) | average length, middle 80% (Å) | crystals | example |
| --- | --- | --- | --- | --- | --- |
| Hg(II)–Se | 4 | 2.64 | 2.63–2.68 | 21 | Rb2Hg3Se4 |


# Lowest-energy products of mixtures of solids, 0 K

2 HgSe + Hf → 2 Hg + HfSe2
Formation energies (eV): HgSe -0.55; Hf 0.00; Hg 0.00; HfSe2 -4.61.
ΔE = 2×(0.00) + 1×(-4.61) − 2×(-0.55) − 1×(0.00) = -3.51 ± 0.19 eV

3 RuO2 + 4 Tb → 3 Ru + 2 Tb2O3
Formation energies (eV): RuO2 -3.2166; Tb 0.0000; Ru 0.0000; Tb2O3 -19.2728.
ΔE = 3×(0.0000) + 2×(-19.2728) − 3×(-3.2166) − 4×(0.0000) ≈ -28.90 ± 0.3 eV

Lu2O3 + V: no products of lower energy found

3 PbTe + 2 Ho → 3 Pb + Ho2Te3
Formation energies (eV): PbTe -0.70; Ho 0.00; Pb 0.00; Ho2Te3 -8.24.
ΔE = 3×(0.00) + 1×(-8.24) − 3×(-0.70) − 2×(0.00) = -6.14 ± 0.3 eV

SiF4 + VF5: no products of lower energy found

As2Se3 + WSe2: no products of lower energy found

CdS + Rh2S3: no products of lower energy found

Na2Te + Gd: no products of lower energy found

3 RuS2 + 4 Y → 3 Ru + 2 Y2S3
Formation energies (eV): RuS2 -2.100; Y 0.000; Ru 0.000; Y2S3 -12.183.
ΔE = 3×(0.000) + 2×(-12.183) − 3×(-2.100) − 4×(0.000) ≈ -18.07 ± 0.4 eV

Ho2O3 + Cr: no products of lower energy found


3 HgSe + 2 Pr = 3 Hg + Pr2Se3   -908 ± 30 kJ/mol
RuBr3 + PdBr2: no products of lower energy found
AgI + BeI2: no products of lower energy found
PbO + Ru: no products of lower energy found